## Bond lengths by coordination number (calculated)

| bond | neighbours | average length, median (Å) | average length, middle 80% (Å) | crystals | example |
| --- | --- | --- | --- | --- | --- |
| Nd–I | 6 | 3.05 | 3.04–3.05 | 13 | K3NdI6 |
| Nd–I | 7 | 3.24 | 3.18–3.34 | 4 | K2NdI5 |
| Nd–I | 8 | 3.40 | 3.29–3.48 | 5 | LaNdI4 |

---

| bond | neighbours | average length, median (Å) | average length, middle 80% (Å) | crystals | example |
| --- | --- | --- | --- | --- | --- |
| Co–Te | 6 | 2.54 | 2.54–2.59 | 7 | Co19Te34 |